## Relaxed crystal structures (calculated, machine-learned potential, ±0.05 eV/atom)

### MgSi
Space group P-1 (No. 2), 24 atoms in the conventional cell
Cell: a = 5.239 Å, b = 6.087 Å, c = 14.365 Å, α = 89.56 °, β = 89.82 °, γ = 75.33 °
Mg ×2 at 0.1167 0.3385 0.8859; neighbours 6 Si at 2.73–2.95 Å, 6 Mg at 3.06–3.36 Å
Mg ×2 at 0.7288 0.7040 0.5790; neighbours 6 Si at 2.73–2.92 Å, 6 Mg at 3.08–3.36 Å
Mg ×2 at 0.3953 0.5564 0.2455; neighbours 6 Si at 2.74–2.92 Å, 6 Mg at 3.08–3.36 Å
Mg ×2 at 0.0655 0.8468 0.9111; neighbours 6 Si at 2.74–2.92 Å, 6 Mg at 3.06–3.34 Å
Mg ×2 at 0.7866 0.1933 0.5497; neighbours 6 Si at 2.73–2.93 Å, 6 Mg at 3.08–3.35 Å
Mg ×2 at 0.4573 0.0418 0.2160; neighbours 6 Si at 2.74–2.92 Å, 6 Mg at 3.08–3.36 Å
Si ×2 at 0.6326 0.6600 0.9330; neighbours 2 Si at 2.42–2.53 Å, 6 Mg at 2.76–2.92 Å
Si ×2 at 0.3052 0.0817 0.6010; neighbours 2 Si at 2.41–2.49 Å, 6 Mg at 2.73–2.92 Å
Si ×2 at 0.9755 0.9492 0.2686; neighbours 2 Si at 2.41–2.48 Å, 6 Mg at 2.74–2.95 Å
Si ×2 at 0.6401 0.2430 0.9297; neighbours 2 Si at 2.42–2.53 Å, 6 Mg at 2.73–2.86 Å
Si ×2 at 0.2932 0.4935 0.5989; neighbours 2 Si at 2.42–2.49 Å, 6 Mg at 2.74–2.92 Å
Si ×2 at 0.9630 0.3599 0.2649; neighbours 2 Si at 2.42–2.48 Å, 6 Mg at 2.73–2.92 Å
Volume 36.9 Å³ per formula unit, formation energy 0.041 eV/atom

### Mg3Si4
Space group P-1 (No. 2), 14 atoms in the conventional cell
Cell: a = 5.164 Å, b = 6.888 Å, c = 8.111 Å, α = 110.83 °, β = 92.13 °, γ = 106.37 °
Mg ×2 at 0.7126 0.3689 0.5186; neighbours 7 Si at 2.85–3.01 Å, 4 Mg at 3.00–3.28 Å
Mg ×2 at 0.2841 0.5884 0.0995; neighbours 6 Si at 2.69–2.96 Å, 4 Mg at 2.99–3.30 Å
Mg ×2 at 0.8004 0.1035 0.1171; neighbours 5 Si at 2.73–2.96 Å, 4 Mg at 3.15–3.30 Å
Si ×2 at 0.7413 0.9204 0.3702; neighbours 3 Si at 2.39–2.60 Å, 4 Mg at 2.75–3.01 Å
Si ×2 at 0.2444 0.9765 0.3150; neighbours 3 Si at 2.39–2.60 Å, 2 Mg at 2.69–2.95 Å
Si ×2 at 0.2095 0.4390 0.7411; neighbours 2 Si at 2.41–2.48 Å, 6 Mg at 2.69–2.96 Å
Si ×2 at 0.6415 0.7432 0.8062; neighbours 2 Si at 2.41–2.48 Å, 6 Mg at 2.73–2.92 Å
Volume 127.8 Å³ per formula unit, formation energy 0.115 eV/atom

### Mg5Si6
Space group P1 (No. 1), 22 atoms in the conventional cell
Cell: a = 5.240 Å, b = 6.307 Å, c = 13.392 Å, α = 86.60 °, β = 81.25 °, γ = 78.62 °
Mg ×1 at 0.8682 0.2995 0.0009; neighbours 5 Si at 2.74–2.90 Å, 6 Mg at 3.14–3.42 Å
Mg ×1 at 0.0026 0.3460 0.3933; neighbours 6 Si at 2.67–3.09 Å, 3 Mg at 3.06–3.34 Å
Mg ×1 at 0.6389 0.7540 0.2823; neighbours 7 Si at 2.66–3.08 Å, 4 Mg at 3.31–3.45 Å
Mg ×1 at 0.2206 0.2278 0.7041; neighbours 6 Si at 2.76–3.02 Å, 5 Mg at 3.06–3.49 Å
Mg ×1 at 0.6855 0.4856 0.7952; neighbours 4 Si at 2.69–2.76 Å, 3 Mg at 2.94–3.14 Å
Mg ×1 at 0.9553 0.7811 0.0445; neighbours 6 Si at 2.67–3.02 Å, 5 Mg at 3.24–3.43 Å
Mg ×1 at 0.4939 0.1072 0.4793; neighbours 5 Si at 2.65–3.06 Å, 5 Mg at 3.06–3.45 Å
Mg ×1 at 0.4290 0.7132 0.6283; neighbours 5 Si at 2.70–2.98 Å, 4 Mg at 2.94–3.49 Å
Mg ×1 at 0.4690 0.9985 0.9188; neighbours 5 Si at 2.68–2.82 Å, 6 Mg at 3.26–3.46 Å
Mg ×1 at 0.2921 0.1664 0.1493; neighbours 6 Si at 2.69–3.12 Å, 3 Mg at 3.16–3.44 Å
Si ×1 at 0.4801 0.6754 0.0642; neighbours 2 Si at 2.38–2.41 Å, 4 Mg at 2.67–2.88 Å
Si ×1 at 0.3505 0.4163 0.9666; neighbours 2 Si at 2.41 Å, 6 Mg at 2.68–2.90 Å
Si ×1 at 0.0219 0.9845 0.5596; neighbours 3 Si at 2.38–2.43 Å, 5 Mg at 2.70–3.09 Å
Si ×1 at 0.8629 0.7471 0.4632; neighbours 2 Si at 2.38–2.42 Å, 4 Mg at 2.67–2.95 Å
Si ×1 at 0.7910 0.1082 0.1917; neighbours 2 Si at 2.38–2.46 Å, 5 Mg at 2.68–2.86 Å
Si ×1 at 0.0027 0.9651 0.8519; neighbours 2 Si at 2.38–2.42 Å, 5 Mg at 2.76–2.90 Å
Si ×1 at 0.7109 0.3010 0.6170; neighbours 2 Si at 2.40–2.47 Å, 5 Mg at 2.69–3.02 Å
Si ×1 at 0.2333 0.5964 0.2211; neighbours 3 Si at 2.38–2.41 Å, 5 Mg at 2.76–3.08 Å
Si ×1 at 0.5394 0.3556 0.3133; neighbours 2 Si at 2.38–2.41 Å, 5 Mg at 2.65–3.12 Å
Si ×1 at 0.1421 0.5873 0.8253; neighbours 2 Si at 2.38–2.42 Å, 4 Mg at 2.69–2.98 Å
Si ×1 at 0.7361 0.9614 0.7196; neighbours 3 Si at 2.42–2.47 Å, 3 Mg at 2.82–2.92 Å
Si ×1 at 0.0703 0.9188 0.3142; neighbours 3 Si at 2.39–2.46 Å, 4 Mg at 2.77–2.93 Å
Volume 214.3 Å³ per formula unit, formation energy 0.083 eV/atom